## Relaxed crystal structure (calculated, ±3 kJ/mol per atom)

MgZn3S4
Space group Pm (No. 6), 8 atoms in the conventional cell
Cell: a = 6.305 Å, b = 3.855 Å, c = 6.692 Å, β = 90.04 °
Mg ×1 at 0.5002 0.5000 0.6667
Zn ×1 at 0.5001 0.0000 0.1667
Zn ×1 at 0.9995 0.0000 0.8360
Zn ×1 at 0.9991 0.5000 0.3304
S ×1 at 0.1147 0.5000 0.6656
S ×1 at 0.1265 0.0000 0.1670
S ×1 at 0.6291 0.0000 0.8416
S ×1 at 0.6268 0.5000 0.3260
Volume 162.6 Å³ per formula unit, formation energy -926 kJ/mol